## Crystal structure (calculated, ±0.03 eV per atom)

NaMg14BO16
Space group P1 (No. 1), 32 atoms in the conventional cell
Cell: a = 4.230 Å, b = 8.232 Å, c = 8.499 Å, α = 90.00 °, β = 89.57 °, γ = 90.00 °
Na ×1; neighbours 6 O at 2.11–2.35 Å
Mg ×1; neighbours 5 O at 1.92–2.58 Å
Mg ×1; neighbours 6 O at 1.95–2.33 Å
Mg ×1; neighbours 6 O at 2.08–2.16 Å
Mg ×1; neighbours 6 O at 2.06–2.15 Å
Mg ×1; neighbours 6 O at 2.04–2.32 Å
Mg ×1; neighbours 6 O at 2.01–2.14 Å
Mg ×1; neighbours 6 O at 2.02–2.18 Å
Mg ×1; neighbours 6 O at 2.01–2.26 Å
Mg ×1; neighbours 6 O at 2.02–2.18 Å
Mg ×1; neighbours 6 O at 2.00–2.24 Å
Mg ×1; neighbours 6 O at 1.98–2.27 Å
Mg ×1; neighbours 6 O at 2.02–2.21 Å
Mg ×1; neighbours 6 O at 1.98–2.27 Å
Mg ×1; neighbours 6 O at 2.02–2.21 Å
B ×1; neighbours 4 O at 1.44–1.62 Å
O ×1; neighbours 5 Mg at 1.95–2.14 Å, 1 Na at 2.16 Å
O ×1; neighbours 1 B at 1.59 Å, 4 Mg at 2.08–2.27 Å
O ×1; neighbours 5 Mg at 1.96–2.13 Å, 1 Na at 2.16 Å
O ×1; neighbours 1 B at 1.62 Å, 5 Mg at 2.08–2.58 Å
O ×1; neighbours 6 Mg at 2.04–2.18 Å
O ×1; neighbours 6 Mg at 2.06–2.15 Å
O ×1; neighbours 6 Mg at 2.04–2.18 Å
O ×1; neighbours 6 Mg at 2.06–2.15 Å
O ×1; neighbours 4 Mg at 2.02–2.10 Å, 2 Na at 2.11 Å
O ×1; neighbours 6 Mg at 2.11–2.16 Å
O ×1; neighbours 6 Mg at 2.01–2.15 Å
O ×1; neighbours 1 B at 1.44 Å, 4 Mg at 2.00–2.32 Å
O ×1; neighbours 5 Mg at 1.92–2.15 Å, 1 Na at 2.29 Å
O ×1; neighbours 5 Mg at 1.93–2.13 Å, 1 Na at 2.35 Å
O ×1; neighbours 5 Mg at 1.95–2.12 Å
O ×1; neighbours 1 B at 1.53 Å, 5 Mg at 2.10–2.33 Å
Volume 295.9 Å³ per formula unit, formation energy -93.59 eV per formula unit